# Crystal structure (computed, ±0.05 eV/atom)

### InH5BP2NO9
Space group P-1 (No. 2), 38 atoms in the conventional cell
Cell: a = 5.278 Å, b = 8.391 Å, c = 8.432 Å, α = 87.24 °, β = 86.54 °, γ = 80.73 °
In ×2 at 0.7211 0.2092 0.3180
B ×2 at 0.8925 0.5673 0.2245
P ×2 at 0.8023 0.6904 0.9167
P ×2 at 0.7818 0.8105 0.4326
H ×2 at 0.8030 0.1960 0.7805
H ×2 at 0.8494 0.0082 0.8616
H ×2 at 0.6486 0.1557 0.9521
H ×2 at 0.6008 0.5317 0.3787
H ×2 at 0.5691 0.0808 0.7838
N ×2 at 0.7176 0.1103 0.8444
O ×2 at 0.9282 0.8481 0.5699
O ×2 at 0.9652 0.6829 0.3316
O ×2 at 0.8690 0.5275 0.8336
O ×2 at 0.9783 0.2121 0.1077
O ×2 at 0.7037 0.9588 0.3230
O ×2 at 0.7467 0.6564 0.0960
O ×2 at 0.7266 0.4652 0.3113
O ×2 at 0.5520 0.7813 0.8590
O ×2 at 0.5419 0.7353 0.4850
Volume 183.8 Å³ per formula unit, formation energy −1.874 eV/atom